Polymorphs of MgFe4P12O36 (computed, ±8 kcal/mol)

A) P1, 627.7 Å³ per formula unit, energy above the lowest 36.6 kcal/mol; a = 8.511 Å, b = 8.542 Å, c = 8.636 Å, α = 89.0 °, β = 89.5 °, γ = 89.2 °
   Mg: 5 O at 1.90–2.12 Å
   Fe: 6 O at 1.97–2.32 Å
   P: 4 O at 1.46–1.61 Å
   O: 1 to 2 P at 1.46–1.61 Å, 0 to 1 Fe at 1.97–2.32 Å, 0 to 1 Mg at 1.90–2.12 Å

B) P1, 618.9 Å³ per formula unit, energy above the lowest 53.5 kcal/mol; a = 8.404 Å, b = 8.507 Å, c = 8.658 Å, α = 89.8 °, β = 89.5 °, γ = 89.3 °
   Mg: 6 O at 1.94–2.28 Å
   Fe: 6 O at 1.95–2.30 Å
   P: 4 O at 1.46–1.65 Å
   O: 1 to 2 P at 1.46–1.65 Å, 0 to 1 Mg at 1.94–2.28 Å, 0 to 1 Fe at 1.95–2.30 Å

C) P1, 630.8 Å³ per formula unit, energy above the lowest 46.3 kcal/mol; a = 8.535 Å, b = 8.556 Å, c = 8.645 Å, α = 91.2 °, β = 91.6 °, γ = 90.8 °
   Mg: 5 O at 1.94–2.28 Å
   Fe: 6 O at 1.98–2.44 Å
   P: 4 O at 1.46–1.62 Å
   O: 1 to 2 P at 1.46–1.62 Å, 0 to 1 Fe at 1.98–2.44 Å, 0 to 1 Mg at 1.94–2.28 Å

D) P1, 611.6 Å³ per formula unit, energy above the lowest 1.1 kcal/mol; a = 8.395 Å, b = 8.494 Å, c = 8.582 Å, α = 91.7 °, β = 90.9 °, γ = 90.2 °
   Mg: 6 O at 2.02–2.14 Å
   Fe: 6 O at 1.94–2.30 Å
   P: 4 O at 1.46–1.61 Å
   O: 1 to 2 P at 1.46–1.61 Å, 0 to 1 Fe at 1.94–2.30 Å, 0 to 1 Mg at 2.02–2.14 Å

E) P1, 611.3 Å³ per formula unit, energy above the lowest 0.0 kcal/mol; a = 8.394 Å, b = 8.492 Å, c = 8.580 Å, α = 91.3 °, β = 90.4 °, γ = 91.2 °
   Mg: 6 O at 2.05–2.13 Å
   Fe: 6 O at 1.93–2.26 Å
   P: 4 O at 1.46–1.61 Å
   O: 1 to 2 P at 1.46–1.61 Å, 0 to 1 Mg at 2.05–2.13 Å, 0 to 1 Fe at 1.93–2.26 Å

---

Polymorphs of MgFe4P4O16 (±16 kJ/mol)

a) P1, 363.1 Å³ per formula unit, energy above the lowest 229.1 kJ/mol; a = 5.225 Å, b = 8.223 Å, c = 8.758 Å, α = 87.3 °, β = 85.5 °, γ = 75.6 °
   Mg: 5 O at 2.04–2.09 Å
   Fe: 4 to 5 O at 1.82–2.12 Å
   P: 4 O at 1.48–1.57 Å
   O: 1 P at 1.48–1.57 Å, 0 to 1 Mg at 2.04–2.09 Å, 1 to 2 Fe at 1.82–2.12 Å
b) P-1, 281.2 Å³ per formula unit, energy above the lowest 0.0 kJ/mol; a = 4.774 Å, b = 5.902 Å, c = 9.992 Å, α = 89.6 °, β = 87.5 °, γ = 89.3 °
   Mg: 6 O at 2.06–2.13 Å
   Fe: 6 O at 1.88–2.36 Å
   P: 4 O at 1.49–1.57 Å
   O: 1 P at 1.49–1.57 Å, 1 to 2 Fe at 1.88–2.36 Å, 0 to 1 Mg at 2.06–2.13 Å
c) P-1, 331.1 Å³ per formula unit, energy above the lowest 150.2 kJ/mol; a = 5.262 Å, b = 7.633 Å, c = 8.625 Å, α = 85.8 °, β = 86.2 °, γ = 73.6 °
   Mg: 6 O at 2.06–2.16 Å
   Fe: 5 O at 1.86–2.19 Å
   P: 4 O at 1.51–1.56 Å
   O: 1 P at 1.51–1.56 Å, 1 to 2 Fe at 1.86–2.19 Å, 0 to 1 Mg at 2.06–2.16 Å

---

Polymorphs of MgFe4P4S4 (±2 kcal/mol)

a) P-1, 179.2 Å³ per formula unit, energy above the lowest 9.1 kcal/mol; a = 5.544 Å, b = 5.805 Å, c = 5.855 Å, α = 108.0 °, β = 90.5 °, γ = 90.3 °
   Mg (0.500, 0.500, 0.000): 2 S at 2.27 Å, 2 P at 2.36 Å
   Fe (0.493, 0.248, 0.246): 3 P at 2.13–2.37 Å, 3 S at 2.18–2.52 Å
   Fe (0.993, 0.772, 0.280): 3 P at 2.24–2.42 Å, 3 S at 2.26–2.31 Å
   P (0.105, 0.355, 0.145): 1 S at 2.25 Å, 3 Fe at 2.37–2.42 Å
   P (0.645, 0.649, 0.399): 3 Fe at 2.13–2.37 Å, 1 Mg at 2.36 Å
   S (0.865, 0.158, 0.333): 3 Fe at 2.22–2.31 Å, 1 P at 2.25 Å
   S (0.360, 0.879, 0.180): 3 Fe at 2.18–2.52 Å, 1 Mg at 2.27 Å
b) P-1, 181.1 Å³ per formula unit, energy above the lowest 0.0 kcal/mol; a = 5.542 Å, b = 5.838 Å, c = 5.926 Å, α = 70.9 °, β = 89.1 °, γ = 88.7 °
   Mg (0.000, 0.500, 0.000): 4 S at 2.27–2.54 Å, 2 P at 2.40 Å
   Fe (0.495, 0.218, 0.290): 3 P at 2.23–2.25 Å, 3 S at 2.25–2.52 Å
   Fe (0.994, 0.251, 0.752): 3 P at 2.14–2.32 Å, 3 S at 2.19–2.46 Å
   P (0.148, 0.353, 0.400): 3 Fe at 2.14–2.32 Å, 1 Mg at 2.40 Å
   P (0.639, 0.157, 0.656): 3 Fe at 2.19–2.25 Å, 1 S at 2.31 Å
   S (0.860, 0.119, 0.173): 3 Fe at 2.19–2.46 Å, 1 Mg at 2.27 Å
   S (0.385, 0.348, 0.855): 1 P at 2.31 Å, 3 Fe at 2.39–2.52 Å, 1 Mg at 2.54 Å